# Relaxed crystal structures (calculated, machine-learned potential, ±0.05 eV/atom)

Li3NiSi6O15
Space group P2_1/c (No. 14), 100 atoms in the conventional cell
Cell: a = 10.672 Å, b = 9.691 Å, c = 14.113 Å, β = 127.99 °
Li ×4; neighbours 5 O at 1.86–2.32 Å
Li ×4; neighbours 4 O at 1.85–2.15 Å
Li ×4; neighbours 4 O at 1.97–2.12 Å
Si ×4; neighbours 4 O at 1.60–1.63 Å
Si ×4; neighbours 4 O at 1.56–1.64 Å
Si ×4; neighbours 4 O at 1.58–1.66 Å
Si ×4; neighbours 4 O at 1.58–1.66 Å
Si ×4; neighbours 4 O at 1.57–1.64 Å
Si ×4; neighbours 4 O at 1.59–1.64 Å
Ni ×4; neighbours 6 O at 1.84–2.09 Å
O ×4; neighbours 2 Si at 1.63 Å, 1 Li at 2.06 Å
O ×4; neighbours 2 Si at 1.62 Å, 1 Li at 2.31 Å
O ×4; neighbours 2 Si at 1.60 Å
O ×4; neighbours 2 Si at 1.61 Å
O ×4; neighbours 1 Si at 1.56 Å, 1 Li at 1.86 Å, 1 Ni at 2.03 Å
O ×4; neighbours 1 Si at 1.60 Å, 1 Ni at 1.88 Å, 2 Li at 2.06–2.32 Å
O ×4; neighbours 1 Si at 1.58 Å, 1 Ni at 1.84 Å, 1 Li at 1.96 Å
O ×4; neighbours 1 Si at 1.58 Å, 1 Ni at 1.88 Å, 1 Li at 1.89 Å
O ×4; neighbours 1 Si at 1.57 Å, 1 Li at 1.85 Å, 1 Ni at 2.09 Å
O ×4; neighbours 1 Si at 1.59 Å, 1 Ni at 1.89 Å, 1 Li at 1.91 Å
O ×4; neighbours 2 Si at 1.61 Å
O ×4; neighbours 2 Si at 1.61 Å, 1 Li at 2.15 Å
O ×4; neighbours 2 Si at 1.66 Å, 1 Li at 2.06 Å
O ×4; neighbours 2 Si at 1.64 Å, 1 Li at 1.97 Å
O ×4; neighbours 2 Si at 1.63 Å, 1 Li at 2.12 Å
Volume 287.6 Å³ per formula unit, formation energy -2.791 eV/atom

ErPdTl
Space group P-62m (No. 189), 9 atoms in the conventional cell
Cell: a = 7.724 Å, c = 3.680 Å
Er ×3; neighbours 5 Pd at 3.00–3.08 Å, 6 Tl at 3.15–3.28 Å, 6 Er at 3.68–4.10 Å
Tl ×3; neighbours 4 Pd at 2.79–2.85 Å, 6 Er at 3.15–3.28 Å, 2 Tl at 3.62 Å
Pd ×2; neighbours 3 Tl at 2.85 Å, 6 Er at 3.00 Å
Pd ×1; neighbours 6 Tl at 2.79 Å, 3 Er at 3.08 Å
Volume 63.4 Å³ per formula unit, formation energy -0.811 eV/atom
Same arrangement of atoms: ScPtSn

YAu2Bi
Space group I4/mmm (No. 139), 8 atoms in the conventional cell
Cell: a = 4.497 Å, c = 8.618 Å
Y ×2; neighbours 8 Au at 3.11 Å, 4 Bi at 3.18 Å, 4 Y at 4.50 Å
Bi ×2; neighbours 8 Au at 3.11 Å, 4 Y at 3.18 Å
Au ×4; neighbours 4 Bi at 3.11 Å, 4 Y at 3.11 Å, 4 Au at 3.18 Å
Volume 87.1 Å³ per formula unit, formation energy -0.554 eV/atom

Mg2Sb3O8
Space group P1 (No. 1), 13 atoms in the conventional cell
Cell: a = 5.285 Å, b = 5.346 Å, c = 6.809 Å, α = 77.74 °, β = 71.91 °, γ = 81.40 °
Mg ×1; neighbours 4 O at 1.92–2.09 Å
Mg ×1; neighbours 4 O at 1.95–1.99 Å
Sb ×1; neighbours 5 O at 1.99–2.12 Å
Sb ×1; neighbours 6 O at 1.94–2.03 Å
Sb ×1; neighbours 4 O at 1.98–2.23 Å
O ×1; neighbours 1 Mg at 1.99 Å, 2 Sb at 2.01 Å
O ×1; neighbours 1 Mg at 1.94 Å, 2 Sb at 1.99–2.02 Å
O ×1; neighbours 2 Sb at 2.03–2.10 Å, 1 Mg at 2.09 Å
O ×1; neighbours 2 Sb at 1.94–2.01 Å
O ×1; neighbours 1 Mg at 1.92 Å, 2 Sb at 1.99–2.23 Å
O ×1; neighbours 1 Mg at 1.99 Å, 2 Sb at 2.00–2.12 Å
O ×1; neighbours 2 Mg at 1.93–1.95 Å, 1 Sb at 1.98 Å
O ×1; neighbours 1 Mg at 1.96 Å, 2 Sb at 2.01–2.04 Å
Volume 177.9 Å³ per formula unit, formation energy -1.866 eV/atom

Li5Mn5O12
Space group P1 (No. 1), 44 atoms in the conventional cell
Cell: a = 4.913 Å, b = 4.932 Å, c = 19.360 Å, α = 92.74 °, β = 93.73 °, γ = 118.62 °
Li ×1; neighbours 5 O at 1.95–2.32 Å
Li ×1; neighbours 6 O at 2.02–2.14 Å
Li ×1; neighbours 6 O at 1.94–2.38 Å
Li ×1; neighbours 5 O at 1.94–2.37 Å
Li ×1; neighbours 6 O at 1.95–2.42 Å
Li ×1; neighbours 6 O at 1.97–2.14 Å
Li ×1; neighbours 5 O at 1.95–2.44 Å
Li ×1; neighbours 6 O at 1.94–2.39 Å
Li ×1; neighbours 6 O at 1.95–2.39 Å
Li ×1; neighbours 5 O at 1.94–2.32 Å
Mn ×1; neighbours 6 O at 1.86–1.93 Å, 2 Mn at 2.80 Å
Mn ×1; neighbours 6 O at 1.88–1.93 Å
Mn ×1; neighbours 6 O at 1.89–1.92 Å
Mn ×1; neighbours 6 O at 1.90–2.15 Å
Mn ×1; neighbours 6 O at 1.87–1.93 Å, 1 Mn at 2.80 Å
Mn ×1; neighbours 6 O at 1.89–1.92 Å
Mn ×1; neighbours 6 O at 1.87–1.93 Å, 1 Mn at 2.80 Å
Mn ×1; neighbours 6 O at 1.92–2.16 Å, 1 Mn at 2.81 Å
Mn ×1; neighbours 6 O at 1.90 Å, 1 Mn at 2.80 Å
Mn ×1; neighbours 6 O at 1.89–1.93 Å
O ×1; neighbours 2 Mn at 1.90–1.91 Å, 3 Li at 1.97 Å
O ×1; neighbours 2 Mn at 1.90–1.93 Å, 3 Li at 1.98–2.06 Å
O ×1; neighbours 3 Mn at 1.91 Å, 1 Li at 2.42 Å
O ×1; neighbours 3 Mn at 1.87–2.15 Å, 2 Li at 2.16–2.26 Å
O ×1; neighbours 2 Mn at 1.90 Å, 3 Li at 1.94–2.09 Å
O ×1; neighbours 2 Mn at 1.89–1.92 Å, 3 Li at 1.95–2.14 Å
O ×1; neighbours 3 Mn at 1.87–2.16 Å, 2 Li at 2.16–2.19 Å
O ×1; neighbours 3 Mn at 1.90–1.92 Å, 1 Li at 2.33 Å
O ×1; neighbours 2 Mn at 1.90–1.93 Å, 3 Li at 1.98–2.05 Å
O ×1; neighbours 3 Mn at 1.86–2.16 Å, 2 Li at 2.15–2.24 Å
O ×1; neighbours 3 Mn at 1.91–1.93 Å, 1 Li at 2.38 Å
O ×1; neighbours 2 Mn at 1.88–1.92 Å, 3 Li at 1.95–2.14 Å
O ×1; neighbours 2 Mn at 1.89–1.91 Å, 3 Li at 1.95–2.02 Å
O ×1; neighbours 3 Mn at 1.90–1.93 Å, 2 Li at 2.36 Å
O ×1; neighbours 3 Mn at 1.90–1.96 Å, 2 Li at 2.32–2.39 Å
O ×1; neighbours 2 Mn at 1.88–1.93 Å, 3 Li at 1.95–2.14 Å
O ×1; neighbours 3 Mn at 1.87–2.15 Å, 2 Li at 2.17–2.25 Å
O ×1; neighbours 2 Mn at 1.89–1.92 Å, 3 Li at 1.95–2.14 Å
O ×1; neighbours 2 Mn at 1.90 Å, 3 Li at 1.94–2.09 Å
O ×1; neighbours 3 Mn at 1.90–1.92 Å, 1 Li at 2.34 Å
O ×1; neighbours 2 Mn at 1.89–1.91 Å, 3 Li at 1.95–2.02 Å
O ×1; neighbours 3 Mn at 1.90–1.93 Å, 2 Li at 2.30–2.44 Å
O ×1; neighbours 2 Mn at 1.90–1.91 Å, 3 Li at 1.97 Å
O ×1; neighbours 3 Mn at 1.90–1.96 Å, 2 Li at 2.32–2.39 Å
Volume 204.6 Å³ per formula unit, formation energy -2.055 eV/atom

Tb2Ni15B9
Space group Cmce (No. 64), 208 atoms in the conventional cell
Cell: a = 15.802 Å, b = 11.607 Å, c = 11.240 Å
Tb ×8; neighbours 14 Ni at 2.71–3.07 Å, 6 B at 3.15–3.46 Å
Tb ×8; neighbours 16 Ni at 2.77–3.22 Å, 8 B at 2.78–3.41 Å
Ni ×4; neighbours 6 B at 2.36–2.47 Å, 8 Ni at 2.61–2.73 Å, 2 Tb at 2.81 Å
Ni ×4; neighbours 4 B at 2.00–2.15 Å, 8 Ni at 2.55–2.57 Å, 2 Tb at 3.07 Å
Ni ×8; neighbours 4 B at 2.06–2.60 Å, 8 Ni at 2.56–2.71 Å, 2 Tb at 2.81–2.83 Å
Ni ×8; neighbours 4 B at 2.03–2.07 Å, 8 Ni at 2.51–2.83 Å, 2 Tb at 2.77–3.03 Å
Ni ×16; neighbours 4 B at 2.15–2.24 Å, 10 Ni at 2.51–3.07 Å, 2 Tb at 2.87–3.13 Å
Ni ×16; neighbours 4 B at 1.96–2.16 Å, 8 Ni at 2.44–2.99 Å, 2 Tb at 2.71–2.98 Å
Ni ×16; neighbours 5 B at 2.07–2.16 Å, 8 Ni at 2.51–2.99 Å, 2 Tb at 2.98–3.22 Å
Ni ×16; neighbours 4 B at 2.03–2.16 Å, 7 Ni at 2.38–2.80 Å, 2 Tb at 2.74–2.95 Å
Ni ×16; neighbours 4 B at 1.99–2.13 Å, 7 Ni at 2.44–2.73 Å, 2 Tb at 2.75–2.80 Å
Ni ×16; neighbours 5 B at 2.02–2.59 Å, 7 Ni at 2.38–2.66 Å, 2 Tb at 3.10–3.19 Å
B ×8; neighbours 7 Ni at 1.96–2.15 Å, 2 Tb at 3.41 Å
B ×8; neighbours 1 B at 1.86 Å, 8 Ni at 2.00–2.60 Å, 1 Tb at 3.46 Å
B ×8; neighbours 1 B at 1.86 Å, 8 Ni at 2.06–2.36 Å, 1 Tb at 3.42 Å
B ×16; neighbours 1 B at 1.94 Å, 7 Ni at 2.05–2.24 Å, 2 Tb at 2.92–3.19 Å
B ×16; neighbours 1 B at 1.70 Å, 7 Ni at 1.99–2.59 Å, 2 Tb at 2.78–3.15 Å
B ×16; neighbours 1 B at 1.94 Å, 7 Ni at 1.99–2.36 Å, 1 Tb at 2.90 Å
Volume 257.7 Å³ per formula unit, formation energy -0.388 eV/atom

BiO2
Space group Cmc2_1 (No. 36), 24 atoms in the conventional cell
Cell: a = 3.306 Å, b = 12.428 Å, c = 9.340 Å
Bi ×4; neighbours 6 O at 2.11–2.86 Å
Bi ×4; neighbours 6 O at 2.02–2.16 Å
O ×4; neighbours 3 Bi at 2.15–2.50 Å
O ×4; neighbours 3 Bi at 2.15 Å
O ×4; neighbours 2 Bi at 2.02–2.11 Å
O ×4; neighbours 4 Bi at 2.16–2.86 Å
Volume 48.0 Å³ per formula unit, formation energy -0.787 eV/atom

Ag2AsNS4
Space group I-42m (No. 121), 16 atoms in the conventional cell
Cell: a = 6.651 Å, c = 7.486 Å
Ag ×4; neighbours 4 S at 2.52 Å
As ×2; neighbours 4 S at 2.16 Å
S ×8; neighbours 1 As at 2.16 Å, 2 Ag at 2.52 Å
N ×2
Volume 165.6 Å³ per formula unit, formation energy 0.633 eV/atom